# Crystal structure (computed, ±0.7 kcal/mol per atom)

### Ag4MgMo2Te8O24
Space group P-1 (No. 2), 39 atoms in the conventional cell
Cell: a = 5.581 Å, b = 8.989 Å, c = 12.321 Å, α = 75.26 °, β = 86.71 °, γ = 77.11 °
Mg ×1 at 0.5000 0.5000 0.0000
Ag ×2 at 0.4623 0.9082 0.7736
Ag ×2 at 0.9070 0.0769 0.7480
Te ×2 at 0.4433 0.1863 0.9272
Te ×2 at 0.1672 0.8123 0.5719
Te ×2 at 0.0072 0.3342 0.1206
Te ×2 at 0.6951 0.7074 0.4076
Mo ×2 at 0.3815 0.4969 0.2742
O ×2 at 0.7147 0.4768 0.1368
O ×2 at 0.6136 0.5269 0.3783
O ×2 at 0.6480 0.2885 0.8102
O ×2 at 0.4557 0.7311 0.6663
O ×2 at 0.6607 0.9950 0.9194
O ×2 at 0.1643 0.0167 0.5731
O ×2 at 0.2287 0.4622 0.1331
O ×2 at 0.1231 0.5069 0.3524
O ×2 at 0.5863 0.2569 0.0340
O ×2 at 0.3665 0.8154 0.4276
O ×2 at 0.0450 0.1966 0.2614
O ×2 at 0.7324 0.8219 0.2640
Volume 582.7 Å³ per formula unit, formation energy -1108 kcal/mol

# Coordination of Ag by Te alone, 48 crystal sites

4: share 65%. 6: share 35%.

# Lowest-energy products of mixtures of solids, 0 K

Ag2Te + RuTe2: no products of lower energy found

XeF6 + CdF2: no products of lower energy found

CdBr2 + TiBr4: no products of lower energy found

ErN + Si3N4: no products of lower energy found